## Relaxed crystal structures (computed, machine-learned potential, ±0.03 eV/atom)

### MgMo3WTe2Se4S2
Space group Cm (No. 8), 26 atoms in the conventional cell
Cell: a = 5.725 Å, b = 3.305 Å, c = 38.280 Å, β = 93.02 °
Mg ×2 at 0.9878 0.0000 0.5535
Te ×2 at 0.8116 0.0000 0.0553
Te ×2 at 0.8463 0.0000 0.1538
Mo ×2 at 0.4956 0.0000 0.1045
Mo ×2 at 0.6172 0.0000 0.4447
Mo ×2 at 0.8919 0.0000 0.2825
W ×2 at 0.8624 0.5000 0.6731
Se ×2 at 0.5738 0.0000 0.3258
Se ×2 at 0.5443 0.5000 0.7165
Se ×2 at 0.5433 0.0000 0.2392
Se ×2 at 0.5137 0.5000 0.6295
S ×2 at 0.9367 0.0000 0.4053
S ×2 at 0.9644 0.0000 0.4841
Volume 361.6 Å³ per formula unit, formation energy -0.555 eV/atom

---

### MgMo2W2Te4Se2S2
Space group P1 (No. 1), 13 atoms in the conventional cell
Cell: a = 3.363 Å, b = 3.363 Å, c = 40.402 Å, α = 87.78 °, β = 87.66 °, γ = 60.00 °
Mg ×1 at 0.1635 0.0828 0.3877
Te ×1 at 0.1877 0.1067 0.3107
Te ×1 at 0.7141 0.6557 0.6980
Te ×1 at 0.2192 0.1338 0.2185
Te ×1 at 0.7458 0.6830 0.6055
Mo ×1 at 0.7922 0.7178 0.4900
Mo ×1 at 0.5367 0.4536 0.2647
W ×1 at 0.2546 0.1664 0.0963
W ×1 at 0.0633 0.0026 0.6518
Se ×1 at 0.6018 0.5117 0.0556
Se ×1 at 0.5740 0.4878 0.1370
S ×1 at 0.1383 0.0620 0.4531
S ×1 at 0.1129 0.0403 0.5268
Volume 395.3 Å³ per formula unit, formation energy -0.395 eV/atom

---

### MgMo3WTe4Se2S2
Space group P1 (No. 1), 13 atoms in the conventional cell
Cell: a = 3.353 Å, b = 3.353 Å, c = 38.922 Å, α = 88.23 °, β = 89.29 °, γ = 60.00 °
Mg ×1 at 0.5360 0.4456 0.4516
Te ×1 at 0.5275 0.5134 0.2760
Te ×1 at 0.5596 0.2578 0.9409
Te ×1 at 0.5551 0.2944 0.8452
Te ×1 at 0.5321 0.4768 0.3719
Mo ×1 at 0.8907 0.6094 0.8931
Mo ×1 at 0.5482 0.3423 0.7191
Mo ×1 at 0.1965 0.1617 0.3239
W ×1 at 0.8729 0.7380 0.5598
Se ×1 at 0.8795 0.6917 0.6769
Se ×1 at 0.8835 0.6595 0.7612
S ×1 at 0.5414 0.3900 0.5982
S ×1 at 0.5378 0.4194 0.5213
Volume 378.8 Å³ per formula unit, formation energy -0.448 eV/atom

---

### MgMo2W2Te4Se2S2
Space group Cm (No. 8), 26 atoms in the conventional cell
Cell: a = 5.793 Å, b = 3.345 Å, c = 29.614 Å, β = 93.75 °
Mg ×2 at 0.5136 0.0000 0.1225
Te ×2 at 0.5508 0.0000 0.2274
Te ×2 at 0.4770 0.0000 0.0178
Te ×2 at 0.9347 0.5000 0.8914
Te ×2 at 0.5931 0.0000 0.3539
Mo ×2 at 0.7892 0.0000 0.9547
Mo ×2 at 0.7385 0.5000 0.2905
W ×2 at 0.6486 0.0000 0.5209
W ×2 at 0.8813 0.5000 0.7318
Se ×2 at 0.8338 0.5000 0.5767
Se ×2 at 0.7966 0.5000 0.4651
S ×2 at 0.6976 0.0000 0.6808
S ×2 at 0.7316 0.0000 0.7828
Volume 286.3 Å³ per formula unit, formation energy -0.434 eV/atom

---

### MgMo3WTe4Se2S2
Space group Cm (No. 8), 26 atoms in the conventional cell
Cell: a = 5.802 Å, b = 3.349 Å, c = 39.767 Å, β = 90.34 °
Mg ×2 at 0.2870 0.5000 0.1860
Te ×2 at 0.2932 0.5000 0.3572
Te ×2 at 0.3077 0.5000 0.6882
Te ×2 at 0.2894 0.5000 0.2634
Te ×2 at 0.3039 0.5000 0.5945
Mo ×2 at 0.4495 0.0000 0.0737
Mo ×2 at 0.1246 0.0000 0.3102
Mo ×2 at 0.1391 0.0000 0.6414
W ×2 at 0.3001 0.5000 0.4757
Se ×2 at 0.2812 0.5000 0.0325
Se ×2 at 0.2846 0.5000 0.1151
S ×2 at 0.1320 0.0000 0.4379
S ×2 at 0.1349 0.0000 0.5136
Volume 386.4 Å³ per formula unit, formation energy -0.447 eV/atom

---

### MgMo2W2Te4Se2S2
Space group P1 (No. 1), 13 atoms in the conventional cell
Cell: a = 3.364 Å, b = 3.364 Å, c = 39.608 Å, α = 88.95 °, β = 88.23 °, γ = 60.00 °
Mg ×1 at 0.9835 0.4650 0.4522
Te ×1 at 0.5702 0.1204 0.6739
Te ×1 at 0.0446 0.4702 0.2788
Te ×1 at 0.5381 0.1163 0.7679
Te ×1 at 0.0123 0.4661 0.3730
Mo ×1 at 0.6131 0.1273 0.5564
Mo ×1 at 0.8875 0.4517 0.7209
W ×1 at 0.4968 0.1108 0.8925
W ×1 at 0.3618 0.8015 0.3259
Se ×1 at 0.8159 0.4424 0.9339
Se ×1 at 0.8443 0.4460 0.8510
S ×1 at 0.9335 0.4590 0.5939
S ×1 at 0.9593 0.4623 0.5188
Volume 387.9 Å³ per formula unit, formation energy -0.393 eV/atom